Polymorphs of CoSe (calculated, from a machine-learned potential, ±0.3 kcal/mol)

a) P6_3/mmc, 30.0 Å³ per formula unit, relative energy 0.3 kcal/mol
   Co: 6 Se at 2.47 Å
   Se: 6 Co at 2.47 Å

b) P4/nmm, 35.8 Å³ per formula unit, relative energy 0.0 kcal/mol
   Co: 4 Se at 2.33 Å, 4 Co at 2.59 Å
   Se: 4 Co at 2.33 Å